# Relaxed crystal structures (computed, machine-learned potential, ±0.05 eV/atom)

### CsBS2
Space group Immm (No. 71), 16 atoms in the conventional cell
Cell: a = 4.344 Å, b = 6.103 Å, c = 17.667 Å
Cs ×4 at 0.5000 0.5000 0.3589
B ×4 at 0.0000 0.0000 0.4320
S ×4 at 0.0000 0.0000 0.3339
S ×4 at 0.0000 0.7672 0.5000
Volume 117.1 Å³ per formula unit, formation energy -1.010 eV/atom

### WP3
Space group Fmm2 (No. 42), 16 atoms in the conventional cell
Cell: a = 4.351 Å, b = 7.735 Å, c = 7.997 Å
P ×8 at 0.5000 0.3230 0.5579
P ×4 at 0.5000 0.5000 0.3405
W ×4 at 0.0000 0.5000 0.5439
Volume 67.3 Å³ per formula unit, formation energy 0.237 eV/atom

### VH10C2S2O12F6
Space group P2_1/m (No. 11), 66 atoms in the conventional cell
Cell: a = 9.690 Å, b = 7.683 Å, c = 10.196 Å, β = 102.85 °
V ×2 at 0.6798 0.2500 0.5554
H ×4 at 0.7138 0.5483 0.6935
H ×4 at 0.5929 0.4377 0.7383
H ×4 at 0.6781 0.4877 0.3651
H ×4 at 0.8363 0.4340 0.4233
H ×4 at 0.9657 0.1480 0.6593
C ×2 at 0.0733 0.7500 0.8622
C ×2 at 0.6247 0.7500 0.0145
S ×2 at 0.9634 0.7500 0.6914
S ×2 at 0.6465 0.7500 0.1976
O ×2 at 0.5186 0.2500 0.4774
O ×4 at 0.6761 0.4317 0.6995
O ×4 at 0.7432 0.4419 0.4447
O ×2 at 0.9065 0.2500 0.6377
O ×4 at 0.0052 0.9083 0.6339
O ×2 at 0.8184 0.7500 0.7070
O ×4 at 0.5742 0.9082 0.2238
O ×2 at 0.7961 0.7500 0.2513
F ×4 at 0.0478 0.8903 0.9279
F ×2 at 0.2086 0.7500 0.8550
F ×4 at 0.6853 0.8904 0.9764
F ×2 at 0.4887 0.7500 0.9547
Volume 370.0 Å³ per formula unit, formation energy -1.453 eV/atom

### CrO
Space group P4_2/mnm (No. 136), 8 atoms in the conventional cell
Cell: a = 4.187 Å, c = 5.315 Å
Cr ×4 at 0.7676 0.7676 0.0000
O ×4 at 0.5000 0.0000 0.2500
Volume 23.3 Å³ per formula unit, formation energy -1.829 eV/atom